Crystal structures (computed, machine-learned potential, ±0.7 kcal/mol per atom)

Ba3ZnRu2O9
Space group P6_3/mmc (No. 194), 30 atoms in the conventional cell
Cell: a = 5.749 Å, c = 14.140 Å
Ba ×4 at 0.6667 0.3333 0.0904; neighbours 12 O at 2.88–2.95 Å
Ba ×2 at 0.0000 0.0000 0.2500; neighbours 12 O at 2.88–2.90 Å
Zn ×2 at 0.0000 0.0000 0.5000; neighbours 6 O at 2.08 Å
Ru ×4 at 0.3333 0.6667 0.1541; neighbours 6 O at 1.89–2.03 Å, 1 Ru at 2.71 Å
O ×12 at 0.8285 0.6569 0.5843; neighbours 1 Ru at 1.89 Å, 1 Zn at 2.08 Å, 4 Ba at 2.88–2.95 Å
O ×6 at 0.9697 0.4848 0.7500; neighbours 2 Ru at 2.03 Å, 4 Ba at 2.88 Å
Volume 202.4 Å³ per formula unit, formation energy -725 kcal/mol

---

BaZnRu5O11
Space group P-3 (No. 147), 144 atoms in the conventional cell
Cell: a = 11.729 Å, c = 13.484 Å
Ba ×2 at 0.3333 0.6667 0.7497; neighbours 12 O at 2.86–2.92 Å
Ba ×6 at 0.8280 0.6700 0.7511; neighbours 12 O at 2.71–3.22 Å
Zn ×2 at 0.6667 0.3333 0.7236; neighbours 4 O at 1.89–2.06 Å
Zn ×6 at 0.1564 0.8277 0.7507; neighbours 5 O at 1.87–2.24 Å
Ru ×2 at 0.0000 0.0000 0.6482; neighbours 6 O at 2.01 Å
Ru ×2 at 0.0000 0.0000 0.1480; neighbours 6 O at 2.01 Å
Ru ×6 at 0.9708 0.7307 0.5019; neighbours 6 O at 1.98–2.04 Å, 1 Ru at 2.57 Å
Ru ×6 at 0.0288 0.2694 0.0017; neighbours 6 O at 1.98–2.04 Å, 1 Ru at 2.57 Å
Ru ×6 at 0.5053 0.5060 0.6548; neighbours 6 O at 1.96–2.01 Å, 1 Ru at 2.56 Å
Ru ×6 at 0.4944 0.4945 0.1552; neighbours 6 O at 1.96–2.01 Å, 1 Ru at 2.56 Å
Ru ×6 at 0.7538 0.5103 0.4977; neighbours 6 O at 1.98–2.05 Å, 1 Ru at 2.57 Å
Ru ×6 at 0.2459 0.4906 0.9974; neighbours 6 O at 1.98–2.02 Å, 1 Ru at 2.57 Å
O ×6 at 0.8951 0.8273 0.5763; neighbours 3 Ru at 1.98–2.02 Å, 1 Ba at 2.85 Å
O ×6 at 0.1045 0.1729 0.0760; neighbours 3 Ru at 1.98–2.02 Å, 1 Ba at 2.83 Å
O ×6 at 0.4157 0.8310 0.5775; neighbours 3 Ru at 2.00–2.02 Å, 1 Ba at 2.86 Å
O ×6 at 0.5838 0.1684 0.0785; neighbours 3 Ru at 2.00–2.02 Å, 1 Ba at 2.86 Å
O ×6 at 0.4236 0.3281 0.5906; neighbours 3 Ru at 1.98–2.01 Å, 1 Ba at 2.77 Å
O ×6 at 0.5756 0.6708 0.0898; neighbours 3 Ru at 1.98–2.00 Å, 1 Ba at 2.76 Å
O ×6 at 0.9279 0.3358 0.5727; neighbours 3 Ru at 1.96–2.01 Å, 1 Ba at 2.93 Å
O ×6 at 0.0732 0.6645 0.0729; neighbours 3 Ru at 1.96–2.02 Å, 1 Ba at 2.90 Å
O ×6 at 0.0572 0.9139 0.7501; neighbours 1 Zn at 1.89 Å, 2 Ru at 2.01 Å, 2 Ba at 2.78–3.05 Å
O ×6 at 0.5932 0.4420 0.7490; neighbours 1 Zn at 1.89 Å, 2 Ru at 2.00 Å, 2 Ba at 2.71–3.22 Å
O ×6 at 0.5701 0.9268 0.7499; neighbours 1 Zn at 1.87 Å, 2 Ru at 1.98 Å, 2 Ba at 2.92–3.05 Å
O ×6 at 0.3416 0.9183 0.7500; neighbours 1 Zn at 1.88 Å, 2 Ru at 2.01 Å, 2 Ba at 2.88–2.90 Å
O ×2 at 0.6667 0.3333 0.9327; neighbours 3 Ru at 2.02 Å
O ×2 at 0.3333 0.6667 0.4292; neighbours 3 Ru at 2.05 Å, 1 Zn at 2.06 Å
O ×6 at 0.1394 0.8126 0.9150; neighbours 3 Ru at 2.01–2.04 Å, 1 Zn at 2.22 Å
O ×6 at 0.8608 0.1879 0.4151; neighbours 3 Ru at 2.01–2.04 Å, 1 Zn at 2.24 Å
Volume 200.8 Å³ per formula unit, formation energy -573 kcal/mol